## Bond lengths by coordination number (computed)

bond      neighbours  average length, median (Å)  average length, middle 80% (Å)  crystals  example
B(III)–F  4           1.40                        1.39–1.40                       15        BaB2F8

---

Ba(II)–Se: neighbours 8; average length, median 3.38 Å; average length, middle 80% 3.25–3.45 Å; crystals 13; example AgBaYSe3.

---

bond  neighbours  average length, median (Å)  average length, middle 80% (Å)  crystals  example
Sc–S  6           2.57                        2.54–2.59                       72        Mg2ScW3S8

---

| bond | neighbours | average length, median (Å) | average length, middle 80% (Å) | crystals | example |
| --- | --- | --- | --- | --- | --- |
| Sc(III)–S | 6 | 2.57 | 2.54–2.58 | 17 | Sc2S3 |